Relaxed crystal structures (computed, ±1.2 kcal/mol per atom)

Sr2DyReO6
Space group Fm-3m (No. 225), 40 atoms in the conventional cell
Cell: a = 8.253 Å
Sr ×8 at 0.2500 0.2500 0.2500
Dy ×4 at 0.5000 0.0000 0.0000
Re ×4 at 0.5000 0.5000 0.0000
O ×24 at 0.0000 0.2641 0.5000
Volume 140.5 Å³ per formula unit, formation energy -659 kcal/mol
Same arrangement of atoms: Rb2LiTlF6, Rb2TlAgBr6, Ca2YVO6, Rb2KSmCl6

SrNiNdRuO6
Space group Pc (No. 7), 20 atoms in the conventional cell
Cell: a = 5.472 Å, b = 5.566 Å, c = 9.486 Å, β = 125.17 °
Sr ×2 at 0.7437 0.7864 0.2501
Nd ×2 at 0.2632 0.6973 0.7518
Ni ×2 at 0.5014 0.2440 0.0010
Ru ×2 at 1.0000 0.2473 0.4998
O ×2 at 0.6646 0.0530 0.4555
O ×2 at 0.3124 0.4613 0.5346
O ×2 at 0.2379 0.9586 0.5448
O ×2 at 0.7517 0.5254 0.4625
O ×2 at 0.8443 0.2369 0.2555
O ×2 at 0.1807 0.2731 0.7446
Volume 118.1 Å³ per formula unit, formation energy -525 kcal/mol

Ba2MgIr4Ge4
Space group Cmcm (No. 63), 44 atoms in the conventional cell
Cell: a = 11.072 Å, b = 7.097 Å, c = 11.514 Å
Ba ×8 at 0.2062 0.0000 0.0000
Mg ×4 at 0.5000 0.4799 0.2500
Ge ×8 at 0.3137 0.7925 0.2500
Ge ×8 at 0.5000 0.1667 0.0764
Ir ×8 at 0.6267 0.1305 0.2500
Ir ×8 at 0.5000 0.8213 0.1307
Volume 226.2 Å³ per formula unit, formation energy -157 kcal/mol

PbPt2O4
Space group P-1 (No. 2), 14 atoms in the conventional cell
Cell: a = 5.599 Å, b = 6.081 Å, c = 6.512 Å, α = 67.24 °, β = 68.02 °, γ = 70.25 °
Pt ×1 at 0.5000 0.0000 0.5000
Pt ×1 at 0.0000 0.5000 0.5000
Pt ×1 at 0.5000 0.5000 0.0000
Pt ×1 at 0.5000 0.5000 0.5000
Pb ×2 at 0.8766 0.8620 0.8564
O ×2 at 0.6278 0.3033 0.2785
O ×2 at 0.8857 0.4575 0.8378
O ×2 at 0.8826 0.8516 0.4756
O ×2 at 0.4922 0.1595 0.7229
Volume 92.4 Å³ per formula unit, formation energy -117 kcal/mol

Nd2Ge2O7
Space group P-1 (No. 2), 132 atoms in the conventional cell
Cell: a = 6.883 Å, b = 6.906 Å, c = 37.476 Å, α = 88.95 °, β = 84.90 °, γ = 88.52 °
Nd: neighbours 7 to 9 O at 2.28–3.31 Å
Ge: neighbours 4 O at 1.70–1.85 Å
O: neighbours 1 to 2 Ge at 1.70–1.85 Å, 1 to 3 Nd at 2.28–3.31 Å
Volume 147.8 Å³ per formula unit, formation energy -740 kcal/mol

CsReCl4
Space group Ama2 (No. 40), 72 atoms in the conventional cell
Cell: a = 10.566 Å, b = 13.908 Å, c = 13.940 Å
Cs ×4 at 0.2500 0.1797 0.3789
Cs ×4 at 0.7500 0.0918 0.6050
Cs ×4 at 0.0000 0.0000 0.9999
Re ×8 at 0.6338 0.7855 0.7693
Re ×4 at 0.2500 0.8596 0.2217
Cl ×8 at 0.0977 0.1469 0.6185
Cl ×4 at 0.7500 0.0609 0.3673
Cl ×8 at 0.4010 0.7513 0.4294
Cl ×8 at 0.0752 0.8691 0.7992
Cl ×8 at 0.0227 0.8577 0.2218
Cl ×4 at 0.2500 0.3381 0.5567
Cl ×4 at 0.2500 0.0736 0.8155
Cl ×4 at 0.2500 0.0337 0.1633
Volume 170.7 Å³ per formula unit, formation energy -183 kcal/mol